Crystal structures (calculated, ±0.05 eV per atom)

### NiGa
Space group Pm-3m (No. 221), 2 atoms in the conventional cell
Cell: a = 2.887 Å
Ga ×1 at 0.5000 0.5000 0.5000; neighbours 8 Ni at 2.50 Å, 6 Ga at 2.89 Å
Ni ×1 at 0.0000 0.0000 0.0000; neighbours 8 Ga at 2.50 Å, 6 Ni at 2.89 Å
Volume 24.1 Å³ per formula unit, formation energy -0.89 eV per formula unit

### Sn3Pb
Space group Pmmm (No. 47), 4 atoms in the conventional cell
Cell: a = 3.044 Å, b = 3.233 Å, c = 11.210 Å
Sn ×2 at 0.5000 0.0000 0.2567; neighbours 6 Sn at 3.04–3.23 Å, 2 Pb at 3.30 Å
Sn ×1 at 0.5000 0.5000 0.5000; neighbours 8 Sn at 3.04–3.23 Å
Pb ×1 at 0.5000 0.5000 0.0000; neighbours 4 Pb at 3.04–3.23 Å, 4 Sn at 3.30 Å
Volume 110.3 Å³ per formula unit, formation energy 0.24 eV per formula unit